# Crystal structure (calculated, from a machine-learned potential, ±0.03 eV per atom)

### MoWTe2SeS
Space group P3m1 (No. 156), 12 atoms in the conventional cell
Cell: a = 3.358 Å, c = 34.914 Å
Te ×1 at 0.0000 0.0000 0.7062; neighbours 3 W at 2.69 Å
Te ×1 at 0.3333 0.6667 0.0416; neighbours 3 Mo at 2.69 Å
Te ×1 at 0.3333 0.6667 0.1482; neighbours 3 Mo at 2.69 Å
Te ×1 at 0.0000 0.0000 0.5992; neighbours 3 W at 2.69 Å
Mo ×1 at 0.0000 0.0000 0.0948; neighbours 6 Te at 2.69 Å, 6 Mo at 3.36 Å
Mo ×1 at 0.0000 0.0000 0.4660; neighbours 6 S at 2.45 Å
W ×1 at 0.3333 0.6667 0.2893; neighbours 6 Se at 2.54 Å
W ×1 at 0.3333 0.6667 0.6528; neighbours 6 Te at 2.69 Å, 6 W at 3.36 Å
Se ×1 at 0.0000 0.0000 0.3364; neighbours 3 W at 2.54 Å
Se ×1 at 0.0000 0.0000 0.2422; neighbours 3 W at 2.54 Å
S ×1 at 0.3333 0.6667 0.4231; neighbours 3 Mo at 2.45 Å
S ×1 at 0.3333 0.6667 0.5090; neighbours 3 Mo at 2.45 Å
Volume 170.5 Å³ per formula unit, formation energy −2.61 eV per formula unit